# Crystal structures (computed, ±0.7 kcal/mol per atom)

Na3AlInP3O12
Space group P1 (No. 1), 80 atoms in the conventional cell
Cell: a = 8.689 Å, b = 8.715 Å, c = 12.412 Å, α = 89.74 °, β = 89.81 °, γ = 89.55 °
Na: neighbours 6 to 9 O at 2.25–3.03 Å
Al: neighbours 6 O at 1.81–2.05 Å
In: neighbours 6 O at 2.00–2.22 Å
P: neighbours 4 O at 1.50–1.55 Å
O: neighbours 1 P at 1.50–1.55 Å, 0 to 1 In at 2.00–2.22 Å, 1 to 3 Na at 2.25–3.03 Å, 0 to 1 Al at 1.81–2.05 Å
Volume 234.9 Å³ per formula unit, formation energy -1215 kcal/mol

NaAl2In2PS5O24
Space group P1 (No. 1), 105 atoms in the conventional cell
Cell: a = 8.167 Å, b = 8.171 Å, c = 22.365 Å, α = 89.60 °, β = 89.79 °, γ = 60.26 °
Na: neighbours 6 to 9 O at 2.33–3.03 Å
Al: neighbours 6 O at 1.76–1.96 Å
In: neighbours 6 to 7 O at 2.00–2.91 Å
P: neighbours 4 O at 1.51–1.54 Å
S: neighbours 4 O at 1.45–1.49 Å
O: neighbours 0 to 1 S at 1.45–1.49 Å, 0 to 1 Al at 1.76–1.96 Å, 0 to 1 P at 1.51–1.54 Å, 0 to 2 In at 2.00–2.91 Å, 0 to 1 Na at 2.33–3.03 Å
Volume 432.0 Å³ per formula unit, formation energy -1662 kcal/mol

# Crystal structures (±0.03 eV/atom)

### Na7Al2In2SiP5O24
Space group P1 (No. 1), 123 atoms in the conventional cell
Cell: a = 8.733 Å, b = 8.749 Å, c = 21.597 Å, α = 89.72 °, β = 89.90 °, γ = 60.07 °
Na: neighbours 6 to 9 O at 2.26–3.05 Å
Al: neighbours 6 O at 1.81–2.05 Å
In: neighbours 6 O at 2.03–2.26 Å
Si: neighbours 4 O at 1.61 Å
P: neighbours 4 O at 1.51–1.56 Å
O: neighbours 0 to 1 P at 1.51–1.56 Å, 0 to 1 Al at 1.81–2.05 Å, 1 to 4 Na at 2.26–3.05 Å, 0 to 1 In at 2.03–2.26 Å, 0 to 1 Si at 1.61 Å
Volume 476.7 Å³ per formula unit, formation energy -2.651 eV/atom

### Na4AlInSiP2O12
Space group P1 (No. 1), 126 atoms in the conventional cell
Cell: a = 8.821 Å, b = 8.823 Å, c = 21.477 Å, α = 89.93 °, β = 89.90 °, γ = 60.04 °
Na: neighbours 6 to 9 O at 2.24–3.05 Å
Al: neighbours 6 O at 1.78–2.11 Å
In: neighbours 6 O at 2.03–2.27 Å
Si: neighbours 4 O at 1.60–1.65 Å
P: neighbours 4 O at 1.52–1.55 Å
O: neighbours 0 to 1 P at 1.52–1.55 Å, 0 to 1 Al at 1.78–2.11 Å, 1 to 3 Na at 2.24–3.05 Å, 0 to 1 Si at 1.60–1.65 Å, 0 to 1 In at 2.03–2.27 Å
Volume 241.4 Å³ per formula unit, formation energy -2.660 eV/atom

### Na10Al4In4Si5S7O48
Space group P1 (No. 1), 234 atoms in the conventional cell
Cell: a = 8.778 Å, b = 14.982 Å, c = 21.955 Å, α = 88.11 °, β = 89.89 °, γ = 89.93 °
Na: neighbours 5 to 8 O at 2.18–3.05 Å
Al: neighbours 5 to 6 O at 1.73–2.34 Å
In: neighbours 6 O at 1.95–2.55 Å
Si: neighbours 4 O at 1.60–1.66 Å
S: neighbours 4 O at 1.43–1.50 Å
O: neighbours 0 to 1 S at 1.43–1.50 Å, 0 to 1 In at 1.95–2.55 Å, 0 to 4 Na at 2.18–3.05 Å, 0 to 1 Al at 1.73–2.34 Å, 0 to 1 Si at 1.60–1.66 Å
Volume 962.0 Å³ per formula unit, formation energy -2.301 eV/atom